Mixtures of solids and their lowest-energy products at 0 K (calculated)

3 RbCl + 4 MoCl4 = 2 MoCl5 + Rb3Mo2Cl9
Formation energies (eV): RbCl -4.519; MoCl4 -4.795; MoCl5 -5.280; Rb3Mo2Cl9 -23.261.
ΔE = 2×(-5.280) + 1×(-23.261) − 3×(-4.519) − 4×(-4.795) ≈ -1.08 ± 0.19 eV

ScI3 + TiI4: no products of lower energy found

PbCl2 + AgCl: no products of lower energy found
PbCl2 + CrCl3: no products of lower energy found
Rb2Se + Ba -> 2 Rb + BaSe   -24 ± 4 kcal/mol
HgF2 + PbF4 -> HgPbF6   -4 ± 1.3 kcal/mol

LaCl3 + LuCl3: no products of lower energy found
YI3 + CaI2: no products of lower energy found
HfCl4 + CrCl3: no products of lower energy found